Crystal structures (calculated, from a machine-learned potential, ±0.03 eV per atom)

Na3Ca2Al2PS5O24
Space group P1 (No. 1), 111 atoms in the conventional cell
Cell: a = 8.463 Å, b = 8.543 Å, c = 21.732 Å, α = 89.63 °, β = 89.83 °, γ = 60.71 °
Na: neighbours 7 to 8 O at 2.16–2.92 Å
Ca: neighbours 6 to 8 O at 2.21–2.94 Å
Al: neighbours 6 O at 1.77–2.05 Å
P: neighbours 4 O at 1.50–1.56 Å
S: neighbours 4 O at 1.43–1.50 Å
O: neighbours 0 to 1 S at 1.43–1.50 Å, 0 to 1 Al at 1.77–2.05 Å, 0 to 2 Na at 2.16–2.92 Å, 0 to 1 P at 1.50–1.56 Å, 0 to 2 Ca at 2.21–2.94 Å
Volume 456.8 Å³ per formula unit, formation energy -86.76 eV per formula unit

Na10Ca4Al4Si3S9O48
Space group P1 (No. 1), 234 atoms in the conventional cell
Cell: a = 8.925 Å, b = 15.199 Å, c = 22.218 Å, α = 95.42 °, β = 91.20 °, γ = 91.89 °
Na: neighbours 5 to 8 O at 2.18–3.04 Å
Ca: neighbours 6 to 8 O at 2.11–3.15 Å
Al: neighbours 4 to 6 O at 1.70–2.02 Å
Si: neighbours 4 O at 1.58–1.70 Å
S: neighbours 4 O at 1.42–1.53 Å
O: neighbours 0 to 1 S at 1.42–1.53 Å, 0 to 2 Ca at 2.11–3.15 Å, 0 to 4 Na at 2.18–3.04 Å, 0 to 1 Si at 1.58–1.70 Å, 0 to 1 Al at 1.70–2.02 Å
Volume 999.4 Å³ per formula unit, formation energy -186.01 eV per formula unit

Na7CaAl3Si3S3O24
Space group P1 (No. 1), 123 atoms in the conventional cell
Cell: a = 8.822 Å, b = 8.825 Å, c = 21.514 Å, α = 88.98 °, β = 86.89 °, γ = 62.23 °
Na: neighbours 5 to 9 O at 2.18–3.05 Å
Ca: neighbours 6 to 7 O at 2.16–3.09 Å
Al: neighbours 4 to 6 O at 1.72–2.16 Å
Si: neighbours 4 O at 1.60–1.70 Å
S: neighbours 4 O at 1.44–1.51 Å
O: neighbours 0 to 1 S at 1.44–1.51 Å, 0 to 4 Na at 2.18–3.05 Å, 0 to 1 Ca at 2.16–3.09 Å, 0 to 1 Si at 1.60–1.70 Å, 0 to 1 Al at 1.72–2.16 Å
Volume 493.3 Å³ per formula unit, formation energy -104.87 eV per formula unit

Na3CaAl3Si3SO16
Space group P1 (No. 1), 27 atoms in the conventional cell
Cell: a = 7.722 Å, b = 7.764 Å, c = 7.785 Å, α = 109.36 °, β = 108.46 °, γ = 110.30 °
Na ×1 at 0.6110 0.6146 0.6193; neighbours 7 O at 2.27–2.97 Å
Na ×1 at 0.9973 0.0029 0.3941; neighbours 5 O at 2.25–2.90 Å
Na ×1 at 0.9911 0.3822 0.9960; neighbours 7 O at 2.33–2.96 Å
Ca ×1 at 0.3629 0.9756 0.0030; neighbours 9 O at 2.31–3.06 Å, 1 S at 2.74 Å
Al ×1 at 0.4959 0.7474 0.2494; neighbours 4 O at 1.70–1.76 Å
Al ×1 at 0.2381 0.4938 0.7549; neighbours 4 O at 1.71–1.76 Å
Al ×1 at 0.7502 0.4987 0.2477; neighbours 4 O at 1.70–1.78 Å
Si ×1 at 0.7374 0.2500 0.4974; neighbours 4 O at 1.60–1.65 Å
Si ×1 at 0.4922 0.2394 0.7508; neighbours 4 O at 1.60–1.64 Å
Si ×1 at 0.2532 0.7444 0.5023; neighbours 4 O at 1.60–1.65 Å
S ×1 at 0.0218 0.0152 0.9959; neighbours 4 O at 1.46–1.49 Å, 1 Ca at 2.74 Å
O ×1 at 0.1490 0.0290 0.1930; neighbours 1 S at 1.48 Å, 1 Na at 2.25 Å, 1 Ca at 2.59 Å
O ×1 at 0.1643 0.1891 0.9811; neighbours 1 S at 1.48 Å, 1 Na at 2.33 Å, 1 Ca at 2.63 Å
O ×1 at 0.9678 0.8143 0.8241; neighbours 1 S at 1.49 Å, 1 Na at 2.27 Å, 1 Ca at 2.51 Å
O ×1 at 0.8337 0.0261 0.9842; neighbours 1 S at 1.46 Å, 2 Na at 2.56–2.88 Å
O ×1 at 0.3954 0.3848 0.7153; neighbours 1 Si at 1.60 Å, 1 Al at 1.75 Å, 2 Na at 2.47–2.90 Å
O ×1 at 0.6898 0.3925 0.4009; neighbours 1 Si at 1.61 Å, 1 Al at 1.75 Å, 1 Na at 2.38 Å, 1 Ca at 3.03 Å
O ×1 at 0.4149 0.7144 0.4260; neighbours 1 Si at 1.60 Å, 1 Al at 1.74 Å, 1 Na at 2.30 Å
O ×1 at 0.7000 0.7000 0.2773; neighbours 2 Al at 1.70 Å, 1 Na at 2.27 Å
O ×1 at 0.9756 0.2953 0.5901; neighbours 1 Si at 1.60 Å, 1 Al at 1.73 Å, 2 Na at 2.37–2.96 Å
O ×1 at 0.3035 0.9914 0.6025; neighbours 2 Si at 1.64–1.65 Å, 1 Na at 2.46 Å, 1 Ca at 3.06 Å
O ×1 at 0.2844 0.6281 0.0038; neighbours 2 Al at 1.71 Å, 1 Na at 2.37 Å, 1 Ca at 2.55 Å
O ×1 at 0.0157 0.5935 0.3117; neighbours 1 Si at 1.60 Å, 1 Al at 1.75 Å, 1 Na at 2.36 Å
O ×1 at 0.6800 0.2841 0.6882; neighbours 2 Si at 1.63 Å, 2 Na at 2.44–2.97 Å
O ×1 at 0.5942 0.2815 0.9872; neighbours 1 Si at 1.62 Å, 1 Al at 1.78 Å, 1 Ca at 2.50 Å, 1 Na at 2.86 Å
O ×1 at 0.2937 0.7001 0.6960; neighbours 1 Si at 1.62 Å, 1 Al at 1.76 Å, 1 Ca at 2.36 Å, 1 Na at 2.93 Å
O ×1 at 0.5869 0.0115 0.3076; neighbours 1 Si at 1.60 Å, 1 Al at 1.76 Å, 1 Ca at 2.31 Å
Volume 360.5 Å³ per formula unit, formation energy -79.94 eV per formula unit